Relaxed crystal structures (computed, machine-learned potential, ±1.2 kcal/mol per atom)

Mg16Al12I
Space group Cm (No. 8), 58 atoms in the conventional cell
Cell: a = 10.610 Å, b = 14.624 Å, c = 9.064 Å, β = 122.53 °
Mg ×2 at 0.3293 0.0000 0.3192
Mg ×2 at 0.0024 0.0000 0.0003
Mg ×2 at 0.9974 0.0000 0.6541
Mg ×2 at 0.3122 0.0000 0.7100
Mg ×4 at 0.5283 0.1434 0.9876
Mg ×4 at 0.4473 0.1522 0.6003
Mg ×4 at 0.3497 0.6582 0.4063
Mg ×4 at 0.3309 0.6758 0.0135
Mg ×4 at 0.5195 0.1978 0.3234
Mg ×4 at 0.7010 0.7032 0.6816
Al ×2 at 0.8443 0.0000 0.1909
Al ×2 at 0.6395 0.0000 0.8438
Al ×4 at 0.2523 0.0940 0.9750
Al ×4 at 0.1018 0.0951 0.3730
Al ×4 at 0.7357 0.0939 0.6583
Al ×4 at 0.4929 0.6849 0.8095
Al ×4 at 0.6873 0.6903 0.1842
I ×2 at 0.5859 0.0000 0.2562
Volume 592.9 Å³ per formula unit, formation energy 5 kcal/mol

IrC4
Space group P-1 (No. 2), 20 atoms in the conventional cell
Cell: a = 4.198 Å, b = 4.238 Å, c = 12.023 Å, α = 89.60 °, β = 80.77 °, γ = 60.52 °
Ir ×2 at 0.1855 0.9292 0.1967
Ir ×2 at 0.4514 0.3004 0.3035
C ×2 at 0.6586 0.5019 0.5150
C ×2 at 0.3394 0.1619 0.4892
C ×2 at 0.0012 0.8364 0.4974
C ×2 at 0.3245 0.0061 0.0129
C ×2 at 0.6739 0.3314 0.9875
C ×2 at 0.9996 0.6633 0.9993
C ×2 at 0.1055 0.5629 0.7309
C ×2 at 0.7331 0.7942 0.2333
Volume 45.8 Å³ per formula unit, formation energy 68 kcal/mol

Li5CrP4O14
Space group P-1 (No. 2), 48 atoms in the conventional cell
Cell: a = 7.031 Å, b = 8.584 Å, c = 9.215 Å, α = 82.83 °, β = 79.56 °, γ = 66.59 °
Li ×2 at 0.4072 0.1290 0.2378
Li ×2 at 0.2548 0.2542 0.5307
Li ×2 at 0.7667 0.2802 0.0589
Li ×2 at 0.0502 0.4806 0.2030
Li ×2 at 0.5009 0.5194 0.3010
Cr ×2 at 0.8494 0.1457 0.7517
P ×2 at 0.1914 0.0823 0.9526
P ×2 at 0.7106 0.0998 0.4555
P ×2 at 0.3679 0.3440 0.9519
P ×2 at 0.8354 0.3902 0.4617
O ×2 at 0.1179 0.0571 0.6145
O ×2 at 0.1507 0.0629 0.1213
O ×2 at 0.7046 0.0809 0.1211
O ×2 at 0.7010 0.0856 0.6238
O ×2 at 0.9907 0.2062 0.8925
O ×2 at 0.5018 0.1408 0.4111
O ×2 at 0.3488 0.1770 0.9073
O ×2 at 0.0570 0.3591 0.3949
O ×2 at 0.3287 0.3470 0.1173
O ×2 at 0.7723 0.2582 0.3913
O ×2 at 0.5927 0.3145 0.8794
O ×2 at 0.8041 0.3580 0.6306
O ×2 at 0.2182 0.5036 0.8802
O ×2 at 0.3220 0.4379 0.5802
Volume 250.5 Å³ per formula unit, formation energy -1418 kcal/mol

Na10Ga4Si7Ge4S5O48
Space group P1 (No. 1), 234 atoms in the conventional cell
Cell: a = 8.641 Å, b = 14.776 Å, c = 21.552 Å, α = 93.68 °, β = 90.33 °, γ = 91.30 °
Na: neighbours 6 to 9 O at 2.18–3.03 Å
Ga: neighbours 5 to 6 O at 1.82–2.31 Å
Si: neighbours 4 O at 1.57–1.71 Å
Ge: neighbours 4 to 6 O at 1.69–2.09 Å
S: neighbours 4 O at 1.42–1.54 Å
O: neighbours 0 to 1 S at 1.42–1.54 Å, 0 to 1 Ga at 1.82–2.31 Å, 0 to 4 Na at 2.18–3.03 Å, 0 to 1 Si at 1.57–1.71 Å, 0 to 1 Ge at 1.69–2.09 Å
Volume 915.1 Å³ per formula unit, formation energy -4028 kcal/mol

---

Relaxed crystal structures (±0.05 eV/atom)

### K2Ga2As3
Space group P2_1/c (No. 14), 56 atoms in the conventional cell
Cell: a = 13.722 Å, b = 6.713 Å, c = 15.525 Å, β = 90.44 °
K ×4 at 0.6424 0.4690 0.9934; neighbours 6 As at 3.25–3.54 Å, 2 Ga at 3.46–4.00 Å, 7 K at 3.77–4.56 Å
K ×4 at 0.1536 0.0505 0.0200; neighbours 6 As at 3.21–3.66 Å, 2 Ga at 3.57–4.03 Å, 7 K at 3.70–4.48 Å
K ×4 at 0.4214 0.0349 0.1062; neighbours 3 Ga at 3.24–3.87 Å, 7 As at 3.34–3.86 Å, 5 K at 3.77–4.56 Å
K ×4 at 0.9413 0.4331 0.9032; neighbours 7 As at 3.13–3.83 Å, 2 Ga at 3.28–3.35 Å, 5 K at 3.52–4.35 Å
Ga ×4 at 0.1847 0.7740 0.8261; neighbours 4 As at 2.44–2.61 Å, 2 K at 3.57–4.00 Å
Ga ×4 at 0.5913 0.2884 0.7310; neighbours 4 As at 2.49–2.51 Å, 2 K at 3.24–3.34 Å
Ga ×4 at 0.3171 0.2605 0.8198; neighbours 4 As at 2.45–2.53 Å, 2 K at 3.46–3.87 Å
Ga ×4 at 0.0918 0.2554 0.7594; neighbours 4 As at 2.51–2.56 Å, 3 K at 3.28–4.03 Å
As ×4 at 0.4695 0.4610 0.8229; neighbours 3 Ga at 2.49 Å, 5 K at 3.28–3.86 Å
As ×4 at 0.3352 0.9462 0.8986; neighbours 3 Ga at 2.45–2.61 Å, 4 K at 3.21–3.48 Å
As ×4 at 0.1712 0.4358 0.8829; neighbours 3 Ga at 2.44–2.53 Å, 4 K at 3.17–3.78 Å
As ×4 at 0.2461 0.3376 0.1766; neighbours 1 As at 2.48 Å, 2 Ga at 2.51–2.56 Å, 4 K at 3.24–3.34 Å
As ×4 at 0.0255 0.9526 0.8334; neighbours 3 Ga at 2.50–2.53 Å, 5 K at 3.36–3.83 Å
As ×4 at 0.2551 0.7072 0.1803; neighbours 2 Ga at 2.47–2.51 Å, 1 As at 2.48 Å, 4 K at 3.13–3.66 Å
Volume 178.8 Å³ per formula unit, formation energy -0.564 eV/atom

### VCrC2
Space group R-3m (No. 166), 12 atoms in the conventional cell
Cell: a = 2.923 Å, c = 14.212 Å
V ×3 at 0.3333 0.6667 0.6667; neighbours 6 C at 2.07 Å, 6 Cr at 2.91 Å, 6 V at 2.92 Å
Cr ×3 at 0.0000 0.0000 0.5000; neighbours 6 C at 2.06 Å, 6 V at 2.91 Å, 6 Cr at 2.92 Å
C ×6 at 0.3333 0.6667 0.4173; neighbours 3 Cr at 2.06 Å, 3 V at 2.07 Å
Volume 35.0 Å³ per formula unit, formation energy -0.149 eV/atom

### Ba2CoSi2O7
Space group P-42_1m (No. 113), 24 atoms in the conventional cell
Cell: a = 8.201 Å, c = 5.377 Å
Ba ×4 at 0.3348 0.8348 0.9914; neighbours 8 O at 2.65–2.90 Å
Co ×2 at 0.5000 0.5000 0.5000; neighbours 4 O at 1.98 Å
Si ×4 at 0.6363 0.8637 0.4576; neighbours 4 O at 1.60–1.66 Å
O ×2 at 0.5000 0.0000 0.3605; neighbours 2 Si at 1.66 Å, 2 Ba at 2.76 Å
O ×4 at 0.6392 0.8608 0.7549; neighbours 1 Si at 1.60 Å, 3 Ba at 2.65–2.81 Å
O ×8 at 0.8041 0.9222 0.3211; neighbours 1 Si at 1.63 Å, 1 Co at 1.98 Å, 2 Ba at 2.71–2.90 Å
Volume 180.8 Å³ per formula unit, formation energy -3.044 eV/atom

### Rb2CdSiO4
Space group C222_1 (No. 20), 128 atoms in the conventional cell
Cell: a = 10.886 Å, b = 11.371 Å, c = 16.597 Å
Rb ×8 at 0.0092 0.2483 0.1410; neighbours 8 O at 2.83–3.17 Å
Rb ×4 at 0.4597 0.0000 0.0000; neighbours 8 O at 2.82–3.24 Å
Rb ×8 at 0.7529 0.9928 0.1083; neighbours 9 O at 2.79–3.66 Å
Rb ×8 at 0.8014 0.7512 0.2668; neighbours 10 O at 2.79–3.76 Å
Rb ×4 at 0.9442 0.0000 0.5000; neighbours 10 O at 2.83–3.60 Å
Cd ×8 at 0.9727 0.7485 0.0942; neighbours 5 O at 2.15–2.47 Å
Cd ×8 at 0.2660 0.0127 0.1572; neighbours 5 O at 2.16–2.51 Å
Si ×8 at 0.2520 0.7639 0.0071; neighbours 4 O at 1.63–1.65 Å
Si ×4 at 0.0000 0.9830 0.2500; neighbours 4 O at 1.63 Å
Si ×4 at 0.0000 0.5060 0.2500; neighbours 4 O at 1.63 Å
O ×8 at 0.8787 0.9322 0.7410; neighbours 1 Si at 1.64 Å, 1 Cd at 2.19 Å, 5 Rb at 2.89–3.70 Å
O ×8 at 0.6227 0.9239 0.2453; neighbours 1 Si at 1.63 Å, 1 Cd at 2.26 Å, 4 Rb at 2.79–3.10 Å
O ×8 at 0.0143 0.9013 0.3305; neighbours 1 Si at 1.63 Å, 1 Cd at 2.15 Å, 4 Rb at 2.92–3.12 Å
O ×8 at 0.7398 0.8266 0.5826; neighbours 1 Si at 1.65 Å, 2 Cd at 2.21–2.47 Å, 5 Rb at 3.02–3.66 Å
O ×8 at 0.8669 0.1709 0.0088; neighbours 1 Si at 1.64 Å, 1 Cd at 2.26 Å, 4 Rb at 2.83–2.96 Å
O ×8 at 0.0173 0.4125 0.6691; neighbours 1 Si at 1.64 Å, 2 Cd at 2.22–2.51 Å, 4 Rb at 2.99–3.29 Å
O ×8 at 0.8764 0.3090 0.5160; neighbours 1 Si at 1.63 Å, 1 Cd at 2.19 Å, 6 Rb at 2.82–3.76 Å
O ×8 at 0.2662 0.8616 0.0782; neighbours 1 Si at 1.63 Å, 1 Cd at 2.16 Å, 4 Rb at 2.93–3.12 Å
Volume 128.4 Å³ per formula unit, formation energy -2.305 eV/atom